# Relaxed crystal structures (calculated, ±0.05 eV/atom)

### H2Si2O3
Space group P1 (No. 1), 70 atoms in the conventional cell
Cell: a = 7.343 Å, b = 10.819 Å, c = 12.513 Å, α = 95.51 °, β = 103.58 °, γ = 108.63 °
Si: neighbours 0 to 1 H at 1.44–1.48 Å, 1 to 3 O at 1.60–1.90 Å, 0 to 3 Si at 2.32–2.51 Å
H: neighbours 0 to 1 Si at 1.44–1.48 Å, 0 to 1 O at 0.96–1.00 Å
O: neighbours 0 to 1 H at 0.96–1.00 Å, 1 to 2 Si at 1.60–1.90 Å
Volume 90.0 Å³ per formula unit, formation energy -1.660 eV/atom

### KCa4H16Si8O29
Space group P4/mnc (No. 128), 116 atoms in the conventional cell
Cell: a = 8.911 Å, c = 15.766 Å
K ×2 at 0.0000 0.0000 0.0000
Ca ×8 at 0.2475 0.1129 0.5000
Si ×16 at 0.0839 0.2281 0.3097
H ×16 at 0.1733 0.4491 0.4109
H ×16 at 0.4266 0.2280 0.3507
O ×8 at 0.3675 0.8675 0.2500
O ×16 at 0.1895 0.0873 0.2811
O ×16 at 0.0993 0.2655 0.4077
O ×16 at 0.4500 0.2187 0.4103
O ×2 at 0.0000 0.0000 0.5000
Volume 625.9 Å³ per formula unit, formation energy -2.353 eV/atom

### BeO
Space group P1 (No. 1), 100 atoms in the conventional cell
Cell: a = 8.906 Å, b = 9.178 Å, c = 9.982 Å, α = 82.28 °, β = 85.59 °, γ = 88.80 °
Be: neighbours 3 to 4 O at 1.46–1.92 Å
O: neighbours 3 to 4 Be at 1.46–1.92 Å
Volume 16.1 Å³ per formula unit, formation energy -2.836 eV/atom

### BaMg14SiO16
Space group P1 (No. 1), 32 atoms in the conventional cell
Cell: a = 4.187 Å, b = 8.011 Å, c = 10.475 Å, α = 89.30 °, β = 89.90 °, γ = 89.96 °
Ba ×1 at 0.9988 0.4885 0.5589
Mg ×1 at 0.9997 0.9970 0.5092
Mg ×1 at 0.9940 0.5035 0.0222
Mg ×1 at 0.5015 0.9991 0.2177
Mg ×1 at 0.4995 0.0032 0.7094
Mg ×1 at 0.5004 0.5001 0.2378
Mg ×1 at 0.4997 0.5040 0.8259
Mg ×1 at 0.4917 0.2486 0.0175
Mg ×1 at 0.4997 0.2351 0.4246
Mg ×1 at 0.4883 0.7551 0.0140
Mg ×1 at 0.4997 0.7573 0.4305
Mg ×1 at 0.0011 0.2536 0.2325
Mg ×1 at 0.0033 0.2057 0.8257
Mg ×1 at 0.0011 0.7450 0.2408
Mg ×1 at 0.0016 0.7875 0.8153
Si ×1 at 0.9616 0.9914 0.0201
O ×1 at 0.9930 0.2538 0.0242
O ×1 at 0.9996 0.2194 0.4264
O ×1 at 0.9912 0.7596 0.0250
O ×1 at 0.9997 0.7711 0.4346
O ×1 at 0.5016 0.2428 0.2313
O ×1 at 0.5005 0.2442 0.8038
O ×1 at 0.5016 0.7563 0.2366
O ×1 at 0.4998 0.7655 0.8048
O ×1 at 0.5598 0.9993 0.0343
O ×1 at 0.4996 0.9972 0.5037
O ×1 at 0.4944 0.5046 0.0181
O ×1 at 0.4993 0.4951 0.4388
O ×1 at 0.0188 0.9984 0.1865
O ×1 at 0.9992 0.0038 0.6994
O ×1 at 0.0003 0.5013 0.2158
O ×1 at 0.9996 0.5126 0.8146
Volume 351.3 Å³ per formula unit, formation energy -2.846 eV/atom


# Relaxed crystal structures (±0.05 eV per atom)

LiZrPd2
Space group I4/mmm (No. 139), 8 atoms in the conventional cell
Cell: a = 4.512 Å, c = 6.285 Å
Li ×2 at 0.0000 0.0000 0.0000
Zr ×2 at 0.0000 0.0000 0.5000
Pd ×4 at 0.0000 0.5000 0.2500
Volume 64.0 Å³ per formula unit, formation energy -2.21 eV per formula unit

Li4MnVP3O12
Space group P1 (No. 1), 42 atoms in the conventional cell
Cell: a = 7.365 Å, b = 7.420 Å, c = 10.479 Å, α = 102.36 °, β = 106.76 °, γ = 99.49 °
Li ×1 at 0.4412 0.1356 0.8191
Li ×1 at 0.0365 0.8759 0.0764
Li ×1 at 0.8904 0.4808 0.8740
Li ×1 at 0.6687 0.2660 0.6403
Li ×1 at 0.3285 0.7358 0.3594
Li ×1 at 0.1171 0.5218 0.1299
Li ×1 at 0.9565 0.1136 0.9301
Li ×1 at 0.5621 0.8395 0.1762
Mn ×1 at 0.9236 0.1927 0.4302
Mn ×1 at 0.0832 0.7961 0.5757
V ×1 at 0.3620 0.6699 0.8985
V ×1 at 0.6341 0.3419 0.1051
P ×1 at 0.7517 0.7206 0.7340
P ×1 at 0.0897 0.2646 0.6865
P ×1 at 0.4993 0.8457 0.6771
P ×1 at 0.5049 0.1527 0.3237
P ×1 at 0.9188 0.7454 0.3153
P ×1 at 0.2479 0.2770 0.2766
O ×1 at 0.8287 0.3927 0.0263
O ×1 at 0.4235 0.3257 0.9976
O ×1 at 0.8446 0.7316 0.6231
O ×1 at 0.2412 0.4526 0.7290
O ×1 at 0.8779 0.8495 0.8763
O ×1 at 0.9531 0.2633 0.7706
O ×1 at 0.5728 0.0517 0.6871
O ×1 at 0.3388 0.7364 0.5400
O ×1 at 0.3947 0.8480 0.7891
O ×1 at 0.7327 0.1890 0.9898
O ×1 at 0.1803 0.0933 0.6770
O ×1 at 0.6853 0.5181 0.7377
O ×1 at 0.3148 0.4773 0.2703
O ×1 at 0.8264 0.9191 0.3078
O ×1 at 0.2544 0.8049 0.0190
O ×1 at 0.5969 0.1693 0.2055
O ×1 at 0.6787 0.2569 0.4577
O ×1 at 0.4398 0.9460 0.3108
O ×1 at 0.0443 0.7308 0.2208
O ×1 at 0.1191 0.1479 0.1353
O ×1 at 0.7250 0.5657 0.2342
O ×1 at 0.1629 0.2667 0.3923
O ×1 at 0.5818 0.6913 0.9974
O ×1 at 0.1664 0.5966 0.9773
Volume 259.8 Å³ per formula unit, formation energy -45.31 eV per formula unit

NaCr2S4
Space group I4_1/amd (No. 141), 28 atoms in the conventional cell, origin choice 2
Cell: a = 7.732 Å, c = 8.665 Å
Na ×4 at 0.5000 0.7500 0.3750
Cr ×8 at 0.5000 0.0000 0.0000
S ×16 at 0.5000 0.9393 0.7320
Volume 129.5 Å³ per formula unit, formation energy -5.74 eV per formula unit

CoP3O9
Space group Pbcm (No. 57), 52 atoms in the conventional cell
Cell: a = 4.840 Å, b = 11.535 Å, c = 12.640 Å
Co ×4 at 0.5000 0.5000 0.0000
P ×4 at 0.7339 0.2500 0.0000
P ×8 at 0.9904 0.5787 0.6303
O ×8 at 0.5779 0.1515 0.0464
O ×8 at 0.6873 0.5582 0.6209
O ×8 at 0.8214 0.5101 0.0840
O ×8 at 0.9388 0.2046 0.5882
O ×4 at 0.9365 0.0962 0.7500
Volume 176.4 Å³ per formula unit, formation energy -28.20 eV per formula unit